# Relaxed crystal structures (computed, ±0.05 eV per atom)

### CsCdBr3
Space group P6_3/mmc (No. 194), 10 atoms in the conventional cell
Cell: a = 7.581 Å, c = 6.639 Å
Cs ×2 at 0.3333 0.6667 0.7500; neighbours 12 Br at 3.79–3.97 Å
Cd ×2 at 0.0000 0.0000 0.0000; neighbours 6 Br at 2.75 Å
Br ×6 at 0.1674 0.8326 0.2500; neighbours 2 Cd at 2.75 Å, 4 Cs at 3.79–3.97 Å
Volume 165.2 Å³ per formula unit, formation energy -7.52 eV per formula unit

---

### KZnP
Space group P6_3/mmc (No. 194), 6 atoms in the conventional cell
Cell: a = 4.082 Å, c = 9.976 Å
K ×2 at 0.0000 0.0000 0.5000; neighbours 6 P at 3.43 Å, 6 Zn at 3.43 Å, 8 K at 4.08–4.99 Å
Zn ×2 at 0.3333 0.6667 0.7500; neighbours 3 P at 2.36 Å, 6 K at 3.43 Å
P ×2 at 0.6667 0.3333 0.7500; neighbours 3 Zn at 2.36 Å, 6 K at 3.43 Å
Volume 72.0 Å³ per formula unit, formation energy -1.62 eV per formula unit

---

### NaBaSmMnO6
Space group F-43m (No. 216), 40 atoms in the conventional cell
Cell: a = 8.161 Å
Ba ×4 at 0.2500 0.7500 0.7500; neighbours 12 O at 2.89 Å
Na ×4 at 0.7500 0.2500 0.2500; neighbours 12 O at 2.89 Å
Sm ×4 at 0.0000 0.0000 0.0000; neighbours 6 O at 2.22 Å
Mn ×4 at 0.0000 0.5000 0.0000; neighbours 6 O at 1.86 Å
O ×24 at 0.7284 0.0000 0.0000; neighbours 1 Mn at 1.86 Å, 1 Sm at 2.22 Å, 2 Na at 2.89 Å, 2 Ba at 2.89 Å
Volume 135.9 Å³ per formula unit, formation energy -22.46 eV per formula unit